Coordination of Cd by Br alone, 32 crystal sites (computed, from a machine-learned potential)

neighbours,share
6,72%
4,25%
5,3%

Solid-state reactions, energies at 0 K

3 CdBr2 + Nd2Se3 ⟶ 3 CdSe + 2 NdBr3   -33 ± 10 kcal/mol
Ga2O3 + 2 NdBr3 ⟶ 2 GaBr3 + Nd2O3   55 ± 5 kcal/mol
3 MgBr2 + 2 LuCl3 ⟶ 3 MgCl2 + 2 LuBr3   -6 ± 3 kcal/mol
3 MgS + Ga2Te3 ⟶ 3 MgTe + Ga2S3   40 ± 8 kcal/mol
Y2O3 + 2 LaI3 ⟶ 2 YI3 + La2O3   52 ± 5 kcal/mol
MgS + CaF2 ⟶ MgF2 + CaS   -8 ± 3 kcal/mol
3 Cs2Se + Y2Te3 ⟶ 3 Cs2Te + Y2Se3   -45 ± 10 kcal/mol
2 BaF2 + HfI4 ⟶ 2 BaI2 + HfF4   -57 ± 1.8 kcal/mol

Crystal structure (±3 kJ/mol per atom)

CdN2Br2
Space group Cmmm (No. 65), 10 atoms in the conventional cell
Cell: a = 7.880 Å, b = 9.274 Å, c = 3.818 Å
Cd ×2 at 0.5000 0.0000 0.0000; neighbours 4 Br at 2.65 Å
Br ×4 at 0.7341 0.0000 0.5000; neighbours 2 Cd at 2.65 Å
N ×4 at 0.0000 0.2035 0.0000
Volume 139.5 Å³ per formula unit, formation energy 693 kJ/mol